Relaxed crystal structures (computed, from a machine-learned potential, ±3 kJ/mol per atom)

### Li3Fe2Si2O8
Space group Pc (No. 7), 30 atoms in the conventional cell
Cell: a = 6.513 Å, b = 4.981 Å, c = 10.527 Å, β = 90.81 °
Li ×2 at 0.0096 0.5674 0.9201; neighbours 4 O at 1.86–2.18 Å
Li ×2 at 0.7872 0.0651 0.8221; neighbours 4 O at 1.89–2.41 Å
Li ×2 at 0.0057 0.0614 0.5850; neighbours 4 O at 1.91–2.04 Å
Fe ×2 at 0.4907 0.0474 0.5980; neighbours 4 O at 1.87–2.08 Å
Fe ×2 at 0.5024 0.5594 0.9059; neighbours 4 O at 1.83–1.93 Å
Si ×2 at 0.2377 0.0709 0.8371; neighbours 4 O at 1.60–1.70 Å
Si ×2 at 0.7622 0.5625 0.6589; neighbours 4 O at 1.56–1.67 Å
O ×2 at 0.0351 0.9574 0.9015; neighbours 1 Si at 1.60 Å, 3 Li at 1.89–1.96 Å
O ×2 at 0.2595 0.3922 0.8651; neighbours 1 Si at 1.63 Å, 1 Fe at 1.83 Å, 1 Li at 1.94 Å
O ×2 at 0.2473 0.0033 0.6879; neighbours 1 Si at 1.61 Å, 1 Fe at 1.87 Å, 1 Li at 1.92 Å
O ×2 at 0.4555 0.9422 0.9028; neighbours 1 Si at 1.70 Å, 2 Fe at 1.93–2.06 Å, 1 Li at 2.41 Å
O ×2 at 0.5502 0.4560 0.5836; neighbours 1 Si at 1.67 Å, 2 Fe at 1.89–2.08 Å
O ×2 at 0.7356 0.4636 0.8093; neighbours 1 Si at 1.67 Å, 1 Fe at 1.90 Å, 2 Li at 2.02–2.18 Å
O ×2 at 0.7479 0.8914 0.6569; neighbours 1 Si at 1.64 Å, 1 Fe at 1.94 Å, 2 Li at 1.96–2.04 Å
O ×2 at 0.9540 0.4382 0.5932; neighbours 1 Si at 1.56 Å, 2 Li at 1.86–1.91 Å
Volume 170.7 Å³ per formula unit, formation energy -3526 kJ/mol

---

### Fe2VS4
Space group Cm (No. 8), 14 atoms in the conventional cell
Cell: a = 12.052 Å, b = 3.233 Å, c = 5.703 Å, β = 115.06 °
V ×2 at 0.2398 0.5000 0.6876; neighbours 6 S at 2.25–2.47 Å
Fe ×2 at 0.4995 0.5000 0.0003; neighbours 6 S at 2.29–2.38 Å
Fe ×2 at 0.2614 0.0000 0.3095; neighbours 6 S at 2.25–2.40 Å
S ×2 at 0.3602 0.0000 0.0245; neighbours 3 Fe at 2.38 Å, 2 V at 2.46 Å
S ×2 at 0.1419 0.5000 0.9904; neighbours 4 Fe at 2.38–2.40 Å, 1 V at 2.47 Å
S ×2 at 0.3885 0.5000 0.5477; neighbours 3 Fe at 2.25–2.35 Å, 1 V at 2.25 Å
S ×2 at 0.1087 0.0000 0.4400; neighbours 2 Fe at 2.26–2.29 Å, 2 V at 2.28 Å
Volume 100.6 Å³ per formula unit, formation energy -483 kJ/mol